# Relaxed crystal structure (calculated, machine-learned potential, ±3 kJ/mol per atom)

### Ca3SnS5
Space group Cm (No. 8), 54 atoms in the conventional cell
Cell: a = 15.450 Å, b = 8.906 Å, c = 11.980 Å, β = 115.06 °
Ca ×4 at 0.5185 0.7649 0.3218; neighbours 6 S at 2.80–3.40 Å
Ca ×4 at 0.9895 0.7145 0.6855; neighbours 6 S at 2.73–3.15 Å
Ca ×4 at 0.7463 0.7578 0.9896; neighbours 6 S at 2.79–3.00 Å
Ca ×2 at 0.7030 0.0000 0.6793; neighbours 6 S at 2.73–3.13 Å
Ca ×2 at 0.7834 0.5000 0.3194; neighbours 6 S at 2.80–3.38 Å
Ca ×2 at 0.5060 0.0000 0.9966; neighbours 6 S at 2.78–2.97 Å
Sn ×2 at 0.9976 0.0000 0.9930; neighbours 4 S at 2.33 Å
Sn ×2 at 0.7245 0.5000 0.6662; neighbours 4 S at 2.32 Å
Sn ×2 at 0.7861 0.0000 0.3567; neighbours 4 S at 2.38–2.41 Å
S ×2 at 0.8601 0.0000 0.5789; neighbours 1 Sn at 2.41 Å, 3 Ca at 3.13–3.15 Å
S ×2 at 0.9959 0.5000 0.4922; neighbours 6 Ca at 3.03–3.05 Å
S ×4 at 0.6734 0.7124 0.7341; neighbours 1 Sn at 2.32 Å, 3 Ca at 2.73–2.81 Å
S ×2 at 0.8901 0.5000 0.7448; neighbours 1 Sn at 2.32 Å, 3 Ca at 2.73–2.78 Å
S ×2 at 0.5624 0.5000 0.2072; neighbours 1 Sn at 2.33 Å, 3 Ca at 2.95–3.09 Å
S ×2 at 0.6595 0.5000 0.4529; neighbours 1 Sn at 2.32 Å, 3 Ca at 2.97–3.14 Å
S ×2 at 0.6183 0.0000 0.8516; neighbours 6 Ca at 2.87–2.93 Å
S ×2 at 0.8679 0.5000 0.1012; neighbours 6 Ca at 2.90–3.40 Å
S ×4 at 0.5536 0.2827 0.9372; neighbours 1 Sn at 2.33 Å, 3 Ca at 2.79–2.81 Å
S ×2 at 0.6158 0.0000 0.2688; neighbours 1 Sn at 2.39 Å, 3 Ca at 2.80–2.97 Å
S ×2 at 0.8325 0.0000 0.9275; neighbours 1 Sn at 2.33 Å, 3 Ca at 2.79 Å
S ×4 at 0.8254 0.2107 0.2643; neighbours 1 Sn at 2.38 Å, 3 Ca at 2.80–3.00 Å
Volume 248.9 Å³ per formula unit, formation energy -1400 kJ/mol